# Crystal structure (computed, ±0.03 eV/atom)

### TlBa2YMn2O7
Space group Pmm2 (No. 25), 13 atoms in the conventional cell
Cell: a = 3.855 Å, b = 12.896 Å, c = 3.865 Å
Ba ×2 at 0.5000 0.6948 0.4859
Y ×1 at 0.5000 0.0000 0.4821
Mn ×2 at 0.0000 0.8593 0.9825
Tl ×1 at 0.0000 0.5000 0.0169
O ×2 at 0.0000 0.7075 0.9825
O ×2 at 0.0000 0.8915 0.4824
O ×2 at 0.5000 0.8919 0.9815
O ×1 at 0.5000 0.5000 0.6712
Volume 192.2 Å³ per formula unit, formation energy -2.516 eV/atom